Crystal structures (calculated, ±3 kJ/mol per atom)

ZnVP2O7
Space group P-1 (No. 2), 22 atoms in the conventional cell
Cell: a = 6.370 Å, b = 6.473 Å, c = 6.553 Å, α = 81.34 °, β = 64.35 °, γ = 80.19 °
V ×2 at 0.8891 0.3325 0.2298
Zn ×2 at 0.7003 0.1573 0.8614
P ×2 at 0.7709 0.8427 0.2429
P ×2 at 0.3608 0.3806 0.3067
O ×2 at 0.4028 0.2390 0.5126
O ×2 at 0.9273 0.9914 0.2530
O ×2 at 0.7271 0.3951 0.6165
O ×2 at 0.3899 0.6355 0.8790
O ×2 at 0.3955 0.0578 0.8647
O ×2 at 0.0728 0.3483 0.8697
O ×2 at 0.8045 0.7233 0.7365
Volume 119.6 Å³ per formula unit, formation energy -2540 kJ/mol

Zn3V2P4O18
Space group Fmm2 (No. 42), 108 atoms in the conventional cell
Cell: a = 12.113 Å, b = 12.277 Å, c = 9.278 Å
V ×8 at 0.2500 0.7500 0.5866
Zn ×4 at 0.0000 0.5000 0.3725
Zn ×8 at 0.5000 0.6188 0.2678
P ×8 at 0.0000 0.8105 0.6147
P ×8 at 0.1957 0.0000 0.1121
O ×8 at 0.2500 0.7500 0.9175
O ×8 at 0.0000 0.6173 0.2415
O ×16 at 0.7690 0.8973 0.6323
O ×16 at 0.4017 0.7734 0.6351
O ×8 at 0.1405 0.0000 0.9680
O ×8 at 0.3886 0.0000 0.7369
O ×8 at 0.5000 0.6415 0.4681
Volume 345.0 Å³ per formula unit, formation energy -6036 kJ/mol

W9P2O31
Space group P2_1 (No. 4), 84 atoms in the conventional cell
Cell: a = 5.285 Å, b = 6.538 Å, c = 32.773 Å, β = 90.24 °
P ×2 at 0.7681 0.8657 0.4656
P ×2 at 0.2681 0.6277 0.9675
W ×2 at 0.7484 0.8253 0.2015
W ×2 at 0.2456 0.6741 0.7071
W ×2 at 0.2455 0.8580 0.3422
W ×2 at 0.2508 0.1621 0.1591
W ×2 at 0.2404 0.0175 0.6131
W ×2 at 0.2538 0.1827 0.4363
W ×2 at 0.7539 0.3241 0.9346
W ×2 at 0.7430 0.4810 0.1096
W ×2 at 0.2485 0.5125 0.2505
O ×2 at 0.2486 0.9901 0.1093
O ×2 at 0.2536 0.1604 0.8461
O ×2 at 0.4561 0.1969 0.6352
O ×2 at 0.2698 0.3035 0.4895
O ×2 at 0.9435 0.9833 0.0448
O ×2 at 0.9758 0.3154 0.4206
O ×2 at 0.9598 0.6402 0.2298
O ×2 at 0.7522 0.8342 0.7969
O ×2 at 0.9520 0.1431 0.6278
O ×2 at 0.5422 0.3632 0.2702
O ×2 at 0.0462 0.4738 0.6754
O ×2 at 0.7489 0.1724 0.7022
O ×2 at 0.7523 0.3345 0.3458
O ×2 at 0.0274 0.9652 0.4625
O ×2 at 0.4751 0.1812 0.9202
O ×2 at 0.0286 0.6369 0.0864
O ×2 at 0.7487 0.5075 0.6092
O ×2 at 0.5280 0.5296 0.9634
O ×2 at 0.0425 0.3088 0.2779
O ×2 at 0.5379 0.0241 0.1756
O ×2 at 0.4578 0.3525 0.1275
O ×2 at 0.2441 0.1709 0.5599
O ×2 at 0.2298 0.6895 0.0118
O ×2 at 0.9629 0.4722 0.8172
O ×2 at 0.0420 0.8034 0.8655
O ×2 at 0.4449 0.5107 0.5454
O ×2 at 0.4707 0.3598 0.4141
O ×2 at 0.5416 0.5309 0.6834
O ×2 at 0.7440 0.3219 0.0589
O ×2 at 0.5397 0.1920 0.7776
O ×2 at 0.7505 0.0011 0.2493
Volume 566.2 Å³ per formula unit, formation energy -9093 kJ/mol

W3P8O29
Space group P-3c1 (No. 165), 80 atoms in the conventional cell
Cell: a = 9.756 Å, c = 13.048 Å
P ×12 at 0.0769 0.3105 0.3517
P ×4 at 0.3333 0.6667 0.1153
W ×6 at 0.0000 0.4279 0.7500
O ×6 at 0.0000 0.2108 0.2500
O ×12 at 0.0074 0.2440 0.0558
O ×12 at 0.0931 0.3448 0.8371
O ×12 at 0.0923 0.4752 0.3280
O ×12 at 0.1850 0.5229 0.6672
O ×4 at 0.3333 0.6667 0.0045
Volume 537.8 Å³ per formula unit, formation energy -8347 kJ/mol